# Crystal structures (computed, ±5 kJ/mol per atom)

### LiZr2Se2O2
Space group P-4m2 (No. 115), 7 atoms in the conventional cell
Cell: a = 3.578 Å, c = 8.865 Å
Li ×1 at 0.0000 0.0000 0.0000; neighbours 4 Se at 2.54 Å
Zr ×2 at 0.5000 0.0000 0.6348; neighbours 4 O at 2.15 Å, 4 Se at 2.91 Å
Se ×2 at 0.5000 0.0000 0.2032; neighbours 2 Li at 2.54 Å, 4 Zr at 2.91 Å
O ×1 at 0.5000 0.5000 0.5000; neighbours 4 Zr at 2.15 Å
O ×1 at 0.0000 0.0000 0.5000; neighbours 4 Zr at 2.15 Å
Volume 113.5 Å³ per formula unit, formation energy -1615 kJ/mol

### CeFeZn2
Space group P4/mmm (No. 123), 4 atoms in the conventional cell
Cell: a = 3.765 Å, c = 4.891 Å
Ce ×1 at 0.5000 0.5000 0.0000; neighbours 4 Fe at 2.66 Å, 8 Zn at 3.09 Å, 6 Ce at 3.76–4.89 Å
Zn ×2 at 0.0000 0.5000 0.5000; neighbours 4 Zn at 2.66 Å, 4 Ce at 3.09 Å, 4 Fe at 3.09 Å
Fe ×1 at 0.0000 0.0000 0.0000; neighbours 4 Ce at 2.66 Å, 8 Zn at 3.09 Å
Volume 69.3 Å³ per formula unit, formation energy 23 kJ/mol

### RbNdS2O12
Space group P2_1/c (No. 14), 64 atoms in the conventional cell
Cell: a = 6.516 Å, b = 16.977 Å, c = 8.592 Å, β = 97.60 °
Rb ×4 at 0.3006 0.2345 0.2392; neighbours 14 O at 2.86–3.75 Å
Nd ×4 at 0.8166 0.3887 0.0547; neighbours 10 O at 2.37–2.83 Å
S ×4 at 0.8578 0.2160 0.9495; neighbours 4 O at 1.45–1.50 Å
S ×4 at 0.2800 0.4372 0.0884; neighbours 4 O at 1.47–1.49 Å
O ×4 at 0.6915 0.1429 0.2532; neighbours 1 Nd at 2.67 Å, 1 Rb at 2.97 Å
O ×4 at 0.1355 0.4468 0.9400; neighbours 1 S at 1.49 Å, 2 Nd at 2.61–2.81 Å, 1 Rb at 3.75 Å
O ×4 at 0.3367 0.7570 0.5232; neighbours 1 S at 1.49 Å, 1 Nd at 2.50 Å, 2 Rb at 2.92–3.50 Å
O ×4 at 0.7235 0.4636 0.3315; neighbours 1 O at 1.28 Å, 1 Nd at 2.83 Å
O ×4 at 0.3356 0.0648 0.0303; neighbours 1 O at 1.26 Å, 1 Rb at 3.42 Å
O ×4 at 0.9159 0.1530 0.0595; neighbours 1 S at 1.45 Å, 1 Rb at 3.09 Å
O ×4 at 0.1553 0.4073 0.2067; neighbours 1 S at 1.47 Å, 1 Nd at 2.43 Å, 1 Rb at 3.08 Å
O ×4 at 0.8360 0.3110 0.2855; neighbours 1 S at 1.47 Å, 1 Nd at 2.37 Å, 2 Rb at 3.37–3.69 Å
O ×4 at 0.0185 0.2800 0.9701; neighbours 1 S at 1.50 Å, 1 Nd at 2.43 Å, 2 Rb at 2.86–2.89 Å
O ×4 at 0.3675 0.5153 0.1301; neighbours 1 S at 1.47 Å, 1 Nd at 2.47 Å
O ×4 at 0.2560 0.0374 0.1443; neighbours 2 O at 1.26–1.28 Å, 1 Rb at 3.45 Å
O ×4 at 0.4453 0.3805 0.0704; neighbours 1 S at 1.47 Å, 1 Nd at 2.44 Å, 2 Rb at 3.08–3.48 Å
Volume 235.5 Å³ per formula unit, formation energy -2296 kJ/mol